## Solid-state reactions, energies at 0 K (calculated, machine-learned potential)

2 Ag2Se + ZrBr4 → 4 AgBr + ZrSe2
Formation energies (eV): Ag2Se -0.429; ZrBr4 -7.223; AgBr -0.974; ZrSe2 -4.563.
ΔE = 4×(-0.974) + 1×(-4.563) − 2×(-0.429) − 1×(-7.223) ≈ -0.38 ± 0.3 eV

3 BaS + Sc2Se3 → 3 BaSe + Sc2S3
Formation energies (eV): BaS -4.907; Sc2Se3 -9.849; BaSe -4.789; Sc2S3 -11.074.
ΔE = 3×(-4.789) + 1×(-11.074) − 3×(-4.907) − 1×(-9.849) ≈ -0.87 ± 0.3 eV

3 SrCl2 + Sc2Te3 → 3 SrTe + 2 ScCl3
Formation energies (eV): SrCl2 -8.679; Sc2Te3 -7.156; SrTe -4.043; ScCl3 -9.856.
ΔE = 3×(-4.043) + 2×(-9.856) − 3×(-8.679) − 1×(-7.156) ≈ 1.35 ± 0.4 eV

3 K2S + 2 YF3 → 6 KF + Y2S3
Formation energies (eV): K2S -3.761; YF3 -17.974; KF -5.888; Y2S3 -12.183.
ΔE = 6×(-5.888) + 1×(-12.183) − 3×(-3.761) − 2×(-17.974) ≈ -0.28 ± 0.4 eV

2 K3N + 3 SrF2 → 6 KF + Sr3N2
Formation energies (eV): K3N 1.9275; SrF2 -12.7675; KF -5.8877; Sr3N2 -2.9639.
ΔE = 6×(-5.8877) + 1×(-2.9639) − 2×(1.9275) − 3×(-12.7675) ≈ -3.84 ± 0.6 eV

3 MgI2 + 2 YF3 → 3 MgF2 + 2 YI3
Formation energies (eV): MgI2 -3.808; YF3 -17.974; MgF2 -11.684; YI3 -6.544.
ΔE = 3×(-11.684) + 2×(-6.544) − 3×(-3.808) − 2×(-17.974) ≈ -0.77 ± 0.12 eV

2 K3N + 3 ZnO → 3 K2O + Zn3N2
Formation energies (eV): K3N 1.928; ZnO -3.652; K2O -3.628; Zn3N2 -0.239.
ΔE = 3×(-3.628) + 1×(-0.239) − 2×(1.928) − 3×(-3.652) ≈ -4.02 ± 0.5 eV

2 Li3N + 3 Ag2Se → 3 Li2Se + 2 Ag3N
Formation energies (eV): Li3N -1.74; Ag2Se -0.43; Li2Se -4.36; Ag3N 3.30.
ΔE = 3×(-4.36) + 2×(3.30) − 2×(-1.74) − 3×(-0.43) = -1.71 ± 0.6 eV